BiSe polymorphs (computed, from a machine-learned potential, ±0.3 kcal/mol)

A) P2_1/c, 61.1 Å³ per formula unit, relative energy 4.7 kcal/mol; a = 5.789 Å, b = 7.194 Å, c = 8.230 Å, β = 134.5 °
   Bi (0.370, 0.814, 0.371): 5 Se at 2.72–3.58 Å
   Se (0.790, 0.842, 0.293): 5 Bi at 2.72–3.58 Å
B) Fm-3m, 56.5 Å³ per formula unit, relative energy 4.4 kcal/mol; a = 6.092 Å
   Bi (0.500, 0.500, 0.000): 6 Se at 3.05 Å
   Se (0.500, 0.000, 0.000): 6 Bi at 3.05 Å
C) C2/m, 59.3 Å³ per formula unit, relative energy 3.8 kcal/mol; a = 14.222 Å, b = 4.096 Å, c = 4.136 Å, β = 100.4 °
   Bi (0.111, 0.500, 0.117): 5 Se at 2.81–3.44 Å
   Se (0.356, 0.500, 0.313): 5 Bi at 2.81–3.44 Å
D) P2_1/m, 54.3 Å³ per formula unit, relative energy 3.7 kcal/mol; a = 4.511 Å, b = 4.052 Å, c = 6.087 Å, β = 102.5 °
   Bi (0.296, 0.250, 0.767): 6 Se at 2.95–3.19 Å
   Se (0.204, 0.250, 0.271): 6 Bi at 2.95–3.19 Å
E) P-3m1, 58.1 Å³ per formula unit, relative energy 0.0 kcal/mol; a = 4.201 Å, c = 22.795 Å
   Bi (0.667, 0.333, 0.961): 3 Se at 3.43 Å
   Bi (0.667, 0.333, 0.215): 6 Se at 2.89–3.04 Å
   Bi (0.000, 0.000, 0.379): 6 Se at 2.86–3.09 Å
   Se (0.000, 0.000, 0.146): 6 Bi at 2.89–3.43 Å
   Se (0.667, 0.333, 0.705): 6 Bi at 3.04–3.09 Å
   Se (0.667, 0.333, 0.446): 3 Bi at 2.86 Å
F) P-1, 160.8 Å³ per formula unit, relative energy 13.6 kcal/mol; a = 4.161 Å, b = 4.257 Å, c = 18.190 Å, α = 92.6 °, β = 92.5 °, γ = 90.0 °
   Bi (0.733, 0.733, 0.413): 5 Se at 2.93–2.99 Å
   Se (0.236, 0.236, 0.426): 5 Bi at 2.93–2.99 Å